Crystal structure (computed, ±0.05 eV/atom)

Mg14TiB
Space group P-6m2 (No. 187), 16 atoms in the conventional cell
Cell: a = 6.239 Å, c = 9.836 Å
Mg ×3 at 0.0091 0.5045 0.0000
Mg ×3 at 0.9933 0.4967 0.5000
Mg ×6 at 0.1571 0.8429 0.2609
Mg ×2 at 0.6667 0.3333 0.2425
Ti ×1 at 0.0000 0.0000 0.0000
B ×1 at 0.0000 0.0000 0.5000
Volume 331.6 Å³ per formula unit, formation energy 0.206 eV/atom